## Crystal structure (calculated, machine-learned potential, ±0.03 eV per atom)

LiNiCO4
Space group P2_1/c (No. 14), 28 atoms in the conventional cell
Cell: a = 3.024 Å, b = 9.088 Å, c = 9.316 Å, β = 106.26 °
Li ×4; neighbours 6 O at 1.97–2.28 Å
Ni ×4; neighbours 6 O at 1.83–2.19 Å
C ×4; neighbours 3 O at 1.23–1.32 Å
O ×4; neighbours 1 C at 1.32 Å, 2 Ni at 1.96–2.19 Å, 1 Li at 2.13 Å
O ×4; neighbours 3 Ni at 1.83–2.06 Å, 1 Li at 2.04 Å
O ×4; neighbours 1 C at 1.23 Å, 2 Li at 1.97–1.99 Å
O ×4; neighbours 1 C at 1.30 Å, 1 Ni at 1.94 Å, 2 Li at 2.09–2.28 Å
Volume 61.4 Å³ per formula unit, formation energy -10.93 eV per formula unit


## Crystal structure (±3 kJ/mol per atom)

Li6CoMnC2P2O14
Space group Pm (No. 6), 26 atoms in the conventional cell
Cell: a = 4.901 Å, b = 6.391 Å, c = 8.430 Å, β = 96.30 °
Li ×1 at 0.8026 0.5000 0.8978; neighbours 4 O at 1.85–2.11 Å
Li ×1 at 0.1977 0.0000 0.1042; neighbours 4 O at 1.87–2.09 Å
Li ×2 at 0.2679 0.7321 0.7313; neighbours 5 O at 2.09–2.20 Å
Li ×2 at 0.7314 0.2309 0.2689; neighbours 5 O at 2.08–2.20 Å
Mn ×1 at 0.2222 0.5000 0.3403; neighbours 6 O at 2.05–2.35 Å
Co ×1 at 0.7859 0.0000 0.6668; neighbours 6 O at 2.03–2.26 Å
P ×1 at 0.7335 0.5000 0.5939; neighbours 4 O at 1.52–1.55 Å
P ×1 at 0.2615 0.0000 0.4095; neighbours 4 O at 1.52–1.55 Å
C ×1 at 0.6712 0.0000 0.9575; neighbours 3 O at 1.27–1.30 Å
C ×1 at 0.3344 0.5000 0.0374; neighbours 3 O at 1.27–1.29 Å
O ×1 at 0.9228 0.0000 0.9321; neighbours 1 C at 1.27 Å, 1 Li at 1.87 Å, 1 Co at 2.26 Å
O ×1 at 0.4043 0.5000 0.8950; neighbours 1 C at 1.28 Å, 3 Li at 1.95–2.09 Å
O ×1 at 0.4897 0.0000 0.8334; neighbours 1 C at 1.30 Å, 1 Co at 2.13 Å, 2 Li at 2.16 Å
O ×1 at 0.1600 0.0000 0.5733; neighbours 1 P at 1.52 Å, 1 Co at 2.07 Å, 2 Li at 2.20 Å
O ×1 at 0.4164 0.5000 0.5782; neighbours 1 P at 1.55 Å, 1 Mn at 2.12 Å, 2 Li at 2.15 Å
O ×1 at 0.5790 0.0000 0.4313; neighbours 1 P at 1.55 Å, 1 Co at 2.13 Å, 2 Li at 2.20 Å
O ×1 at 0.8228 0.5000 0.4268; neighbours 1 P at 1.52 Å, 1 Mn at 2.16 Å, 2 Li at 2.19 Å
O ×1 at 0.5210 0.5000 0.1587; neighbours 1 C at 1.29 Å, 2 Li at 2.16 Å, 1 Mn at 2.23 Å
O ×1 at 0.5968 0.0000 0.0989; neighbours 1 C at 1.28 Å, 3 Li at 1.96–2.11 Å
O ×1 at 0.0838 0.5000 0.0640; neighbours 1 C at 1.27 Å, 1 Li at 1.85 Å, 1 Mn at 2.35 Å
O ×2 at 0.8439 0.6880 0.6959; neighbours 1 P at 1.54 Å, 1 Co at 2.03 Å, 2 Li at 2.09–2.11 Å
O ×2 at 0.1540 0.8145 0.3042; neighbours 1 P at 1.54 Å, 1 Mn at 2.05 Å, 2 Li at 2.08 Å
Volume 262.4 Å³ per formula unit, formation energy -5676 kJ/mol